Relaxed crystal structures (computed, ±0.07 eV/atom)

Sr3Y2B4O12
Space group Pna2_1 (No. 33), 84 atoms in the conventional cell
Cell: a = 7.270 Å, b = 8.624 Å, c = 16.152 Å
Sr ×4 at 0.0324 0.6646 0.2254; neighbours 8 O at 2.40–2.88 Å
Sr ×4 at 0.3014 0.6506 0.6816; neighbours 9 O at 2.45–3.24 Å
Sr ×4 at 0.8295 0.8506 0.4307; neighbours 10 O at 2.46–3.38 Å
Y ×4 at 0.4994 0.1773 0.3905; neighbours 7 O at 2.21–2.49 Å
Y ×4 at 0.6826 0.4710 0.5573; neighbours 8 O at 2.27–2.53 Å
B ×4 at 0.1734 0.9559 0.3565; neighbours 3 O at 1.37–1.39 Å
B ×4 at 0.6535 0.5648 0.7657; neighbours 3 O at 1.36 Å
B ×4 at 0.4856 0.1261 0.0518; neighbours 3 O at 1.38 Å
B ×4 at 0.2863 0.3481 0.5535; neighbours 3 O at 1.35–1.39 Å
O ×4 at 0.5873 0.4521 0.4154; neighbours 1 B at 1.39 Å, 2 Y at 2.40–2.49 Å, 1 Sr at 2.54 Å
O ×4 at 0.8847 0.1939 0.8474; neighbours 1 B at 1.37 Å, 3 Sr at 2.40–2.50 Å
O ×4 at 0.8917 0.9699 0.2014; neighbours 1 B at 1.36 Å, 1 Y at 2.39 Å, 3 Sr at 2.74–2.88 Å
O ×4 at 0.4631 0.9554 0.4812; neighbours 1 B at 1.39 Å, 2 Y at 2.43–2.46 Å, 2 Sr at 2.93 Å
O ×4 at 0.2072 0.4687 0.3207; neighbours 1 B at 1.38 Å, 1 Y at 2.27 Å, 2 Sr at 2.52–2.62 Å
O ×4 at 0.5549 0.0736 0.1260; neighbours 1 B at 1.38 Å, 1 Y at 2.38 Å, 3 Sr at 2.61–2.82 Å
O ×4 at 0.1291 0.9876 0.0590; neighbours 1 B at 1.35 Å, 1 Y at 2.27 Å, 2 Sr at 2.48–2.52 Å
O ×4 at 0.6845 0.9872 0.8099; neighbours 1 B at 1.37 Å, 1 Y at 2.34 Å, 2 Sr at 2.54–2.59 Å
O ×4 at 0.2750 0.7693 0.1213; neighbours 1 B at 1.36 Å, 1 Y at 2.34 Å, 2 Sr at 2.58–2.60 Å
O ×4 at 0.4372 0.2954 0.2726; neighbours 1 B at 1.38 Å, 1 Y at 2.21 Å, 2 Sr at 2.45–2.59 Å
O ×4 at 0.2657 0.2720 0.4781; neighbours 1 B at 1.39 Å, 3 Y at 2.36–2.53 Å, 1 Sr at 3.38 Å
O ×4 at 0.3829 0.2605 0.0479; neighbours 1 B at 1.38 Å, 1 Y at 2.37 Å, 4 Sr at 2.62–3.24 Å
Volume 253.1 Å³ per formula unit, formation energy -3.334 eV/atom

---

Ca2LaRuO6
Space group Pc (No. 7), 20 atoms in the conventional cell
Cell: a = 5.585 Å, b = 5.839 Å, c = 9.762 Å, β = 124.69 °
Ca ×2 at 0.7364 0.6905 0.7529; neighbours 8 O at 2.35–2.92 Å
Ca ×2 at 0.0013 0.7459 0.5011; neighbours 6 O at 2.24–2.30 Å
La ×2 at 0.2628 0.8068 0.2480; neighbours 9 O at 2.38–3.35 Å
Ru ×2 at 0.4997 0.2508 0.4991; neighbours 6 O at 1.94–1.97 Å
O ×2 at 0.7333 0.0696 0.4489; neighbours 1 Ru at 1.95 Å, 2 Ca at 2.28–2.38 Å, 2 La at 2.69–2.82 Å
O ×2 at 0.2688 0.4320 0.5503; neighbours 1 Ru at 1.94 Å, 3 Ca at 2.24–2.82 Å, 1 La at 2.40 Å
O ×2 at 0.8338 0.2970 0.7293; neighbours 1 Ru at 1.96 Å, 2 Ca at 2.27–2.40 Å, 2 La at 2.38–3.35 Å
O ×2 at 0.1607 0.2079 0.2715; neighbours 1 Ru at 1.95 Å, 2 Ca at 2.27–2.35 Å, 1 La at 2.45 Å
O ×2 at 0.6138 0.5270 0.4365; neighbours 1 Ru at 1.96 Å, 3 Ca at 2.27–2.92 Å, 1 La at 2.41 Å
O ×2 at 0.3895 0.9702 0.5624; neighbours 1 Ru at 1.97 Å, 2 Ca at 2.30–2.40 Å, 2 La at 2.63–2.89 Å
Volume 130.9 Å³ per formula unit, formation energy -2.675 eV/atom

---

Na4ZnSe3
Space group Cc (No. 9), 32 atoms in the conventional cell
Cell: a = 14.296 Å, b = 6.932 Å, c = 9.554 Å, β = 114.51 °
Na ×4 at 0.0289 0.2195 0.4105; neighbours 4 Se at 2.82–2.97 Å
Na ×4 at 0.3772 0.2210 0.1556; neighbours 4 Se at 2.80–3.13 Å
Na ×4 at 0.1061 0.6539 0.6335; neighbours 4 Se at 2.78–3.10 Å
Na ×4 at 0.2158 0.7869 0.2709; neighbours 4 Se at 2.83–3.31 Å
Zn ×4 at 0.3699 0.6716 0.0140; neighbours 3 Se at 2.37–2.41 Å
Se ×4 at 0.0239 0.9933 0.1621; neighbours 1 Zn at 2.41 Å, 5 Na at 2.78–2.88 Å
Se ×4 at 0.3913 0.0220 0.4214; neighbours 1 Zn at 2.37 Å, 5 Na at 2.82–3.03 Å
Se ×4 at 0.2102 0.4710 0.4757; neighbours 1 Zn at 2.37 Å, 6 Na at 2.82–3.31 Å
Volume 215.4 Å³ per formula unit, formation energy -1.128 eV/atom

---

U6Rh20P13
Space group P-3 (No. 147), 39 atoms in the conventional cell
Cell: a = 13.260 Å, c = 3.851 Å
U ×6 at 0.5287 0.7174 0.2492; neighbours 6 P at 2.94–3.04 Å, 10 Rh at 3.02–3.35 Å, 4 U at 3.85–4.03 Å
P ×6 at 0.5262 0.1388 0.2506; neighbours 5 Rh at 2.31–2.39 Å, 4 U at 2.98–3.04 Å
P ×6 at 0.9459 0.7168 0.2535; neighbours 7 Rh at 2.29–2.53 Å, 2 U at 2.94 Å
P ×1 at 0.0000 0.0000 0.0000; neighbours 6 Rh at 2.34 Å
Rh ×2 at 0.3333 0.6667 0.7489; neighbours 3 P at 2.31 Å, 6 U at 3.02 Å
Rh ×6 at 0.9211 0.2500 0.2519; neighbours 4 P at 2.32–2.51 Å, 5 Rh at 2.74–2.80 Å, 3 U at 3.07–3.29 Å
Rh ×6 at 0.4374 0.0199 0.7510; neighbours 4 P at 2.38–2.43 Å, 4 Rh at 2.74–2.76 Å, 4 U at 3.14–3.28 Å
Rh ×6 at 0.0924 0.1851 0.2530; neighbours 4 P at 2.29–2.53 Å, 7 Rh at 2.77–2.88 Å, 1 U at 3.35 Å
Volume 586.4 Å³ per formula unit, formation energy -0.966 eV/atom


Relaxed crystal structures (±5 kJ/mol per atom)

Na4YTaSi3O12
Space group R3c (No. 161), 126 atoms in the conventional cell
Cell: a = 9.257 Å, c = 21.719 Å
Na ×18; neighbours 7 O at 2.33–2.95 Å
Na ×6; neighbours 6 O at 2.42–2.47 Å
Y ×6; neighbours 6 O at 2.13–2.24 Å
Ta ×6; neighbours 6 O at 1.96–2.04 Å
Si ×18; neighbours 4 O at 1.58–1.70 Å
O ×18; neighbours 1 Si at 1.58 Å, 1 Y at 2.13 Å, 1 Na at 2.33 Å
O ×18; neighbours 1 Si at 1.70 Å, 1 Ta at 1.96 Å, 2 Na at 2.84–2.95 Å
O ×18; neighbours 1 Si at 1.60 Å, 1 Y at 2.24 Å, 3 Na at 2.40–2.68 Å
O ×18; neighbours 1 Si at 1.65 Å, 1 Ta at 2.04 Å, 3 Na at 2.42–2.76 Å
Volume 268.6 Å³ per formula unit, formation energy -6015 kJ/mol

Ce2Ir5B2
Space group R-3m (No. 166), 54 atoms in the conventional cell
Cell: a = 5.463 Å, c = 31.503 Å
Ce ×6; neighbours 12 Ir at 3.15–3.24 Å, 4 Ce at 3.17–3.30 Å
Ce ×6; neighbours 12 Ir at 3.09–3.16 Å, 6 B at 3.15 Å, 2 Ce at 3.17 Å
B ×6; neighbours 6 Ir at 2.14–2.21 Å, 3 Ce at 3.15 Å
B ×6; neighbours 6 Ir at 2.16–2.23 Å, 3 Ce at 3.15 Å
Ir ×18; neighbours 2 B at 2.14–2.16 Å, 6 Ir at 2.69–3.02 Å, 5 Ce at 3.09–3.24 Å
Ir ×9; neighbours 4 B at 2.21 Å, 6 Ir at 2.73–3.02 Å, 4 Ce at 3.16 Å
Ir ×3; neighbours 6 Ir at 2.72 Å, 6 Ce at 3.19 Å
Volume 135.7 Å³ per formula unit, formation energy -638 kJ/mol

Sr7CoN6
Space group P2/c (No. 13), 56 atoms in the conventional cell
Cell: a = 11.505 Å, b = 6.566 Å, c = 13.656 Å, β = 90.31 °
Sr ×4; neighbours 5 N at 2.54–3.01 Å
Sr ×4; neighbours 5 N at 2.54–3.11 Å
Sr ×4; neighbours 5 N at 2.54–2.96 Å
Sr ×4; neighbours 5 N at 2.51–3.24 Å
Sr ×4; neighbours 5 N at 2.54–2.92 Å
Sr ×4; neighbours 5 N at 2.45–2.83 Å
Sr ×2; neighbours 4 N at 2.60–2.73 Å
Sr ×2; neighbours 4 N at 2.59–2.74 Å
Co ×2; neighbours 4 N at 1.82–1.84 Å
Co ×2; neighbours 4 N at 1.94–2.01 Å
N ×4; neighbours 1 Co at 1.84 Å, 5 Sr at 2.54–2.74 Å
N ×4; neighbours 1 Co at 2.01 Å, 5 Sr at 2.45–2.73 Å
N ×4; neighbours 6 Sr at 2.54–2.70 Å
N ×4; neighbours 6 Sr at 2.51–2.67 Å
N ×4; neighbours 1 Co at 1.94 Å, 6 Sr at 2.54–3.11 Å
N ×4; neighbours 1 Co at 1.82 Å, 6 Sr at 2.61–3.24 Å
Volume 257.9 Å³ per formula unit, formation energy -678 kJ/mol

ZnSb2P2O10
Space group C2 (No. 5), 60 atoms in the conventional cell
Cell: a = 13.695 Å, b = 7.434 Å, c = 9.290 Å, β = 124.99 °
Zn ×2; neighbours 6 O at 1.99–2.25 Å
Zn ×2; neighbours 4 O at 1.89–2.02 Å
Sb ×4; neighbours 5 O at 1.88–2.00 Å
Sb ×4; neighbours 4 O at 1.98–2.26 Å
P ×4; neighbours 4 O at 1.50–1.58 Å
P ×4; neighbours 4 O at 1.47–1.56 Å
O ×4; neighbours 1 P at 1.56 Å, 1 Sb at 1.94 Å
O ×4; neighbours 2 Sb at 1.88–2.01 Å
O ×4; neighbours 1 P at 1.47 Å, 1 Zn at 1.89 Å
O ×4; neighbours 1 P at 1.56 Å, 1 Sb at 2.04 Å, 1 Zn at 2.25 Å
O ×4; neighbours 1 P at 1.52 Å, 1 Zn at 2.02 Å
O ×4; neighbours 1 P at 1.58 Å, 1 Sb at 1.91 Å
O ×4; neighbours 2 Sb at 1.89–2.26 Å, 1 Zn at 2.12 Å
O ×4; neighbours 1 P at 1.54 Å, 1 Sb at 2.00 Å
O ×4; neighbours 1 P at 1.55 Å, 1 Sb at 1.98 Å
O ×4; neighbours 1 P at 1.50 Å, 1 Zn at 1.99 Å
Volume 193.7 Å³ per formula unit, formation energy -2865 kJ/mol

Zr3Cu2Zn
Space group Fd-3m (No. 227), 96 atoms in the conventional cell
Cell: a = 11.853 Å
Zr ×48; neighbours 4 Cu at 2.86–2.97 Å, 2 Zn at 2.98 Å, 8 Zr at 3.10–3.29 Å
Zn ×16; neighbours 6 Cu at 2.55 Å, 6 Zr at 2.98 Å
Cu ×32; neighbours 3 Zn at 2.55 Å, 3 Cu at 2.70 Å, 6 Zr at 2.86–2.97 Å
Volume 104.1 Å³ per formula unit, formation energy -83 kJ/mol

CeAgGa
Space group Pmna (No. 53), 12 atoms in the conventional cell
Cell: a = 4.608 Å, b = 7.626 Å, c = 7.730 Å
Ce ×4; neighbours 6 Ag at 3.10–3.46 Å, 6 Ga at 3.20–3.37 Å, 6 Ce at 3.81–4.61 Å
Ga ×4; neighbours 3 Ga at 2.63–2.66 Å, 1 Ag at 2.92 Å, 6 Ce at 3.20–3.37 Å
Ag ×4; neighbours 3 Ag at 2.69–2.72 Å, 1 Ga at 2.92 Å, 6 Ce at 3.10–3.46 Å
Volume 67.9 Å³ per formula unit, formation energy -130 kJ/mol

RbK3
Space group I4/mmm (No. 139), 8 atoms in the conventional cell
Cell: a = 6.705 Å, c = 13.366 Å
K ×4; neighbours 8 K at 4.73 Å, 4 Rb at 4.73 Å
K ×2; neighbours 8 K at 4.73 Å, 4 Rb at 4.74 Å
Rb ×2; neighbours 12 K at 4.73 Å
Volume 300.5 Å³ per formula unit, formation energy 1 kJ/mol

AcInTe2
Space group Fm-3m (No. 225), 16 atoms in the conventional cell
Cell: a = 8.011 Å
Ac ×4; neighbours 8 Te at 3.47 Å, 6 In at 4.01 Å
In ×4; neighbours 8 Te at 3.47 Å, 6 Ac at 4.01 Å
Te ×8; neighbours 4 Ac at 3.47 Å, 4 In at 3.47 Å
Volume 128.5 Å³ per formula unit, formation energy -441 kJ/mol